Cr3Pt polymorphs (computed, ±0.6 kcal/mol)

A) Cmcm, 52.3 Å³ per formula unit, energy above the lowest 5.9 kcal/mol; a = 5.496 Å, b = 8.931 Å, c = 4.259 Å
   Cr (0.256, 0.408, 0.250): 8 Cr at 2.44–2.82 Å, 4 Pt at 2.56–2.68 Å
   Cr (0.500, 0.132, 0.250): 10 Cr at 2.44–3.17 Å, 4 Pt at 2.77–2.78 Å
   Pt (0.500, 0.332, 0.750): 12 Cr at 2.56–2.78 Å

B) Pm-3n, 52.5 Å³ per formula unit, energy above the lowest 0.0 kcal/mol; a = 4.717 Å
   Cr (0.250, 0.000, 0.500): 10 Cr at 2.36–2.89 Å, 4 Pt at 2.64 Å
   Pt (0.000, 0.000, 0.000): 12 Cr at 2.64 Å